## Relaxed crystal structures (calculated, ±0.05 eV/atom)

### ZnH3PO5
Space group P-1 (No. 2), 60 atoms in the conventional cell
Cell: a = 6.399 Å, b = 7.675 Å, c = 12.330 Å, α = 72.97 °, β = 80.81 °, γ = 81.38 °
Zn ×2 at 0.0109 0.0543 0.8006; neighbours 5 O at 1.98–2.17 Å
Zn ×2 at 0.1411 0.6745 0.4486; neighbours 5 O at 2.01–2.12 Å
Zn ×2 at 0.3489 0.8841 0.5907; neighbours 6 O at 1.99–2.27 Å
P ×2 at 0.1484 0.1348 0.3667; neighbours 4 O at 1.52–1.57 Å
P ×2 at 0.3450 0.2885 0.6115; neighbours 4 O at 1.52–1.58 Å
P ×2 at 0.3198 0.6841 0.8637; neighbours 4 O at 1.52–1.58 Å
H ×2 at 0.9952 0.2104 0.9709; neighbours 1 O at 0.99 Å
H ×2 at 0.1750 0.5263 0.2782; neighbours 1 O at 0.98 Å
H ×2 at 0.3689 0.0652 0.1047; neighbours 1 O at 0.98 Å
H ×2 at 0.2945 0.2956 0.1996; neighbours 1 O at 1.01 Å
H ×2 at 0.2740 0.0103 0.0144; neighbours 1 O at 0.97 Å
H ×2 at 0.1717 0.2962 0.8738; neighbours 1 O at 0.97 Å
H ×2 at 0.3397 0.6687 0.2548; neighbours 1 O at 0.97 Å
H ×2 at 0.3543 0.4161 0.9945; neighbours 1 O at 0.99 Å
H ×2 at 0.6477 0.5014 0.2925; neighbours 1 O at 1.00 Å
O ×2 at 0.1781 0.3106 0.2630; neighbours 1 H at 1.01 Å, 1 P at 1.57 Å
O ×2 at 0.0621 0.8139 0.5663; neighbours 1 P at 1.53 Å, 2 Zn at 2.01–2.08 Å
O ×2 at 0.0910 0.1914 0.9033; neighbours 2 H at 0.97–0.99 Å, 1 Zn at 2.03 Å
O ×2 at 0.1922 0.6481 0.2840; neighbours 2 H at 0.97 Å, 1 Zn at 2.07 Å
O ×2 at 0.1634 0.4066 0.5484; neighbours 1 P at 1.53 Å, 2 Zn at 2.06–2.12 Å
O ×2 at 0.1373 0.9726 0.3221; neighbours 1 P at 1.52 Å, 1 Zn at 1.98 Å
O ×2 at 0.3310 0.0971 0.4384; neighbours 1 P at 1.52 Å, 2 Zn at 2.04–2.10 Å
O ×2 at 0.2946 0.9699 0.0945; neighbours 2 H at 0.97 Å, 1 Zn at 2.17 Å
O ×2 at 0.2810 0.0965 0.6734; neighbours 1 P at 1.53 Å, 2 Zn at 2.12 Å
O ×2 at 0.4726 0.2832 0.1025; neighbours 1 P at 1.53 Å
O ×2 at 0.1332 0.8148 0.8955; neighbours 1 P at 1.52 Å, 1 Zn at 1.99 Å
O ×2 at 0.2703 0.4825 0.9308; neighbours 1 H at 0.99 Å, 1 P at 1.58 Å
O ×2 at 0.3738 0.3646 0.7140; neighbours 1 H at 1.00 Å, 1 P at 1.58 Å
O ×2 at 0.3426 0.6890 0.7380; neighbours 1 P at 1.52 Å, 1 Zn at 1.99 Å
O ×2 at 0.4454 0.7108 0.4662; neighbours 1 P at 1.52 Å, 2 Zn at 2.06–2.27 Å
Volume 94.7 Å³ per formula unit, formation energy -1.810 eV/atom

### PmDyTl2
Space group Fm-3m (No. 225), 16 atoms in the conventional cell
Cell: a = 7.562 Å
Pm ×4 at 0.0000 0.5000 0.5000; neighbours 8 Tl at 3.27 Å, 6 Dy at 3.78 Å
Dy ×4 at 0.0000 0.0000 0.5000; neighbours 8 Tl at 3.27 Å, 6 Pm at 3.78 Å
Tl ×8 at 0.7500 0.2500 0.7500; neighbours 4 Dy at 3.27 Å, 4 Pm at 3.27 Å
Volume 108.1 Å³ per formula unit, formation energy -0.547 eV/atom
Same arrangement of atoms: Mg2NdLu, CaAcHg2, KBaHg2, OsBiSb2

### Hg4VP2O9
Space group Pnma (No. 62), 64 atoms in the conventional cell
Cell: a = 7.082 Å, b = 16.352 Å, c = 9.039 Å
V ×4 at 0.6381 0.7500 0.2722; neighbours 6 O at 1.65–2.20 Å
Hg ×8 at 0.1344 0.0777 0.2496; neighbours 2 O at 2.08–2.72 Å, 1 Hg at 2.52 Å
Hg ×8 at 0.6270 0.0944 0.9735; neighbours 3 O at 2.15–2.74 Å, 1 Hg at 2.52 Å
P ×8 at 0.8562 0.6108 0.1103; neighbours 4 O at 1.53–1.55 Å
O ×8 at 0.4672 0.1646 0.5960; neighbours 1 P at 1.53 Å, 1 V at 1.98 Å, 1 Hg at 2.74 Å
O ×8 at 0.1790 0.8350 0.3791; neighbours 1 P at 1.54 Å, 1 V at 1.97 Å, 1 Hg at 2.60 Å
O ×4 at 0.1422 0.2500 0.6681; neighbours 2 V at 1.65–2.20 Å
O ×8 at 0.1652 0.0548 0.0243; neighbours 1 P at 1.53 Å, 1 Hg at 2.08 Å
O ×8 at 0.6302 0.4460 0.7469; neighbours 1 P at 1.55 Å, 2 Hg at 2.15–2.72 Å
Volume 261.7 Å³ per formula unit, formation energy -1.768 eV/atom

### Lu5Zr3Ni16As12
Space group P-62m (No. 189), 36 atoms in the conventional cell
Cell: a = 12.666 Å, c = 3.836 Å
Lu ×3 at 0.8186 0.0000 0.5000; neighbours 6 As at 2.90–2.97 Å, 10 Ni at 2.99–3.32 Å, 4 Lu at 3.84–3.98 Å
Lu ×2 at 0.3333 0.6667 0.0000; neighbours 6 As at 2.92 Å, 9 Ni at 3.17–3.21 Å, 3 Zr at 3.74 Å, 2 Lu at 3.84 Å
Zr ×3 at 0.4388 0.0000 0.0000; neighbours 6 As at 2.64–3.32 Å, 8 Ni at 2.80–2.94 Å, 2 Lu at 3.74 Å, 2 Zr at 3.84 Å
Ni ×3 at 0.2777 0.0000 0.5000; neighbours 4 As at 2.31–2.42 Å, 4 Ni at 2.77 Å, 2 Zr at 2.80 Å, 2 Lu at 3.09 Å
Ni ×6 at 0.6255 0.8076 0.0000; neighbours 4 As at 2.31–2.41 Å, 4 Ni at 2.75–2.77 Å, 1 Zr at 2.80 Å, 3 Lu at 3.10–3.21 Å
Ni ×6 at 0.5179 0.8778 0.5000; neighbours 4 As at 2.37–2.49 Å, 3 Ni at 2.68–2.75 Å, 2 Zr at 2.94 Å, 3 Lu at 3.17–3.32 Å
Ni ×1 at 0.0000 0.0000 0.0000; neighbours 3 As at 2.24 Å, 6 Lu at 2.99 Å
As ×3 at 0.1768 0.0000 0.0000; neighbours 5 Ni at 2.24–2.41 Å, 4 Lu at 2.97 Å, 1 Zr at 3.32 Å
As ×6 at 0.5177 0.6904 0.5000; neighbours 5 Ni at 2.37–2.42 Å, 2 Zr at 2.75 Å, 2 Lu at 2.92 Å
As ×3 at 0.6472 0.0000 0.0000; neighbours 6 Ni at 2.31–2.49 Å, 1 Zr at 2.64 Å, 2 Lu at 2.90 Å
Volume 533.0 Å³ per formula unit, formation energy -0.924 eV/atom
Same arrangement of atoms: Yb5Zr3Ni16As12

### NiRh2O4
Space group Imma (No. 74), 28 atoms in the conventional cell
Cell: a = 5.976 Å, b = 6.166 Å, c = 8.185 Å
Ni ×4 at 0.0000 0.2500 0.3666; neighbours 4 O at 1.97 Å
Rh ×4 at 0.7500 0.7500 0.2500; neighbours 6 O at 2.02 Å
Rh ×4 at 0.5000 0.5000 0.5000; neighbours 6 O at 2.04 Å
O ×8 at 0.7259 0.2500 0.5019; neighbours 1 Ni at 1.98 Å, 3 Rh at 2.04 Å
O ×8 at 0.5000 0.0285 0.7482; neighbours 1 Ni at 1.97 Å, 3 Rh at 2.02 Å
Volume 75.4 Å³ per formula unit, formation energy -0.940 eV/atom

### Y2Co2Ga
Space group Immm (No. 71), 10 atoms in the conventional cell
Cell: a = 4.075 Å, b = 5.415 Å, c = 8.361 Å
Y ×4 at 0.5000 0.5000 0.2943; neighbours 6 Co at 2.90 Å, 4 Ga at 3.19 Å, 7 Y at 3.44–4.07 Å
Ga ×2 at 0.5000 0.0000 0.5000; neighbours 4 Co at 2.55 Å, 8 Y at 3.19 Å
Co ×4 at 0.0000 0.7163 0.5000; neighbours 2 Co at 2.34–3.07 Å, 2 Ga at 2.55 Å, 6 Y at 2.90 Å
Volume 92.2 Å³ per formula unit, formation energy -0.433 eV/atom

### BNH4
Space group Pbcm (No. 57), 72 atoms in the conventional cell
Cell: a = 4.296 Å, b = 12.081 Å, c = 11.050 Å
B ×4 at 0.8558 0.8817 0.7500; neighbours 2 H at 1.21 Å, 2 N at 1.57 Å
B ×8 at 0.8569 0.4277 0.1301; neighbours 2 H at 1.21 Å, 2 N at 1.57 Å
H ×4 at 0.1716 0.7086 0.7500; neighbours 1 N at 1.02 Å
H ×4 at 0.4900 0.6380 0.7500; neighbours 1 N at 1.02 Å
H ×8 at 0.7453 0.3813 0.0427; neighbours 1 B at 1.22 Å
H ×8 at 0.1394 0.4263 0.1275; neighbours 1 B at 1.21 Å
H ×8 at 0.8271 0.5907 0.0601; neighbours 1 N at 1.02 Å
H ×4 at 0.1385 0.8780 0.7500; neighbours 1 B at 1.22 Å
H ×4 at 0.7415 0.7900 0.7500; neighbours 1 B at 1.21 Å
H ×8 at 0.5097 0.9442 0.6277; neighbours 1 N at 1.02 Å
N ×8 at 0.7459 0.5518 0.1355; neighbours 2 H at 1.02 Å, 2 B at 1.57 Å
N ×4 at 0.7461 0.1296 0.7500; neighbours 2 H at 1.02 Å, 2 B at 1.57 Å
Volume 47.8 Å³ per formula unit, formation energy -0.391 eV/atom

### IrVO3
Space group Cm (No. 8), 10 atoms in the conventional cell
Cell: a = 10.762 Å, b = 3.858 Å, c = 3.143 Å, β = 106.70 °
V ×2 at 0.1679 0.0000 0.8675; neighbours 5 O at 1.81–1.95 Å
Ir ×2 at 0.9494 0.5000 0.6499; neighbours 4 O at 1.96–2.00 Å
O ×2 at 0.7553 0.5000 0.4542; neighbours 2 V at 1.81 Å, 1 Ir at 2.00 Å
O ×2 at 0.9847 0.0000 0.6849; neighbours 1 V at 1.89 Å, 2 Ir at 1.96 Å
O ×2 at 0.1424 0.5000 0.8435; neighbours 2 V at 1.95 Å, 1 Ir at 1.99 Å
Volume 62.5 Å³ per formula unit, formation energy -1.344 eV/atom